Crystal structure (computed, ±0.7 kcal/mol per atom)

### Sr5Mn4CO13
Space group Pm (No. 6), 23 atoms in the conventional cell
Cell: a = 8.770 Å, b = 3.758 Å, c = 8.785 Å, β = 90.25 °
Sr ×1 at 0.0039 0.5000 0.9983
Sr ×1 at 0.1758 0.5000 0.6050
Sr ×1 at 0.8224 0.5000 0.3827
Sr ×1 at 0.3992 0.5000 0.1798
Sr ×1 at 0.6152 0.5000 0.8212
Mn ×1 at 0.3052 0.0000 0.8983
Mn ×1 at 0.7044 0.0000 0.0937
Mn ×1 at 0.1030 0.0000 0.2979
Mn ×1 at 0.9025 0.0000 0.6950
C ×1 at 0.4996 0.0000 0.4929
O ×1 at 0.1162 0.0000 0.7978
O ×1 at 0.8926 0.0000 0.1942
O ×1 at 0.2093 0.0000 0.1123
O ×1 at 0.8070 0.0000 0.8842
O ×1 at 0.3276 0.5000 0.8592
O ×1 at 0.6866 0.5000 0.1213
O ×1 at 0.1309 0.5000 0.3152
O ×1 at 0.8696 0.5000 0.6725
O ×1 at 0.5027 0.0000 0.9998
O ×1 at 0.9968 0.0000 0.4944
O ×1 at 0.5769 0.0000 0.3674
O ×1 at 0.3530 0.0000 0.4859
O ×1 at 0.5696 0.0000 0.6210
Volume 289.5 Å³ per formula unit, formation energy -1383 kcal/mol